# Crystal structures (calculated, from a machine-learned potential, ±0.05 eV per atom)

### NaScIn2
Space group P4/mmm (No. 123), 4 atoms in the conventional cell
Cell: a = 5.184 Å, c = 3.395 Å
Na ×1 at 0.5000 0.5000 0.5000
Sc ×1 at 0.0000 0.0000 0.5000
In ×2 at 0.0000 0.5000 0.0000
Volume 91.2 Å³ per formula unit, formation energy -1.21 eV per formula unit

---

### Na7In3Se8
Space group P-1 (No. 2), 36 atoms in the conventional cell
Cell: a = 6.635 Å, b = 10.377 Å, c = 13.430 Å, α = 91.48 °, β = 90.04 °, γ = 90.22 °
Na ×2 at 0.7418 0.1287 0.4834
Na ×2 at 0.2835 0.1097 0.2737
Na ×2 at 0.7284 0.3862 0.2342
Na ×2 at 0.2514 0.3613 0.0196
Na ×2 at 0.4816 0.6234 0.3656
Na ×2 at 0.4759 0.8589 0.1238
Na ×2 at 0.1470 0.6261 0.1785
In ×2 at 0.1283 0.1559 0.6950
In ×2 at 0.1365 0.3821 0.4348
In ×2 at 0.1343 0.8884 0.9259
Se ×2 at 0.2592 0.1672 0.5091
Se ×2 at 0.2533 0.9246 0.7437
Se ×2 at 0.2556 0.6680 0.9767
Se ×2 at 0.7490 0.1573 0.6932
Se ×2 at 0.2515 0.0767 0.0471
Se ×2 at 0.2734 0.3377 0.8036
Se ×2 at 0.7496 0.4190 0.4534
Se ×2 at 0.2611 0.3850 0.2570
Volume 462.2 Å³ per formula unit, formation energy -19.84 eV per formula unit

---

### Na5InTe4
Space group Pbcn (No. 60), 80 atoms in the conventional cell
Cell: a = 7.281 Å, b = 20.161 Å, c = 17.505 Å
Na ×4 at 0.5000 0.5000 0.0000
Na ×4 at 0.5000 0.6255 0.7500
Na ×8 at 0.3234 0.8803 0.5893
Na ×8 at 0.5189 0.7356 0.5085
Na ×8 at 0.1748 0.5050 0.3313
Na ×8 at 0.1802 0.7549 0.8235
In ×8 at 0.1345 0.6201 0.5868
Te ×8 at 0.2749 0.5113 0.6612
Te ×8 at 0.2567 0.6270 0.4349
Te ×8 at 0.2581 0.7387 0.6534
Te ×8 at 0.2466 0.6254 0.9152
Volume 321.2 Å³ per formula unit, formation energy -9.65 eV per formula unit

---

### NaTl2In
Space group Fm-3m (No. 225), 16 atoms in the conventional cell
Cell: a = 7.439 Å
Na ×4 at 0.0000 0.5000 0.5000
Tl ×8 at 0.2500 0.2500 0.2500
In ×4 at 0.5000 0.5000 0.5000
Volume 102.9 Å³ per formula unit, formation energy -0.44 eV per formula unit

---

# Crystal structures (±1.2 kcal/mol per atom)

### NbNi2In
Space group Amm2 (No. 38), 8 atoms in the conventional cell
Cell: a = 4.195 Å, b = 2.885 Å, c = 9.673 Å
Nb ×2 at 0.5000 0.0000 0.4038; neighbours 7 Ni at 2.63–2.66 Å, 2 Nb at 2.89 Å, 6 In at 3.14–3.66 Å
In ×2 at 0.0000 0.5000 0.5943; neighbours 7 Ni at 2.60–2.67 Å, 2 In at 2.89 Å, 6 Nb at 3.14–3.66 Å
Ni ×2 at 0.5000 0.0000 0.6759; neighbours 4 Ni at 2.55–2.89 Å, 3 Nb at 2.63 Å, 4 In at 2.67 Å
Ni ×2 at 0.0000 0.5000 0.3259; neighbours 4 Ni at 2.55–2.89 Å, 3 In at 2.60–2.66 Å, 4 Nb at 2.66 Å
Volume 58.5 Å³ per formula unit, formation energy −13 kcal/mol

### InNbP2SO12
Space group Cc (No. 9), 68 atoms in the conventional cell
Cell: a = 14.562 Å, b = 8.450 Å, c = 9.345 Å, β = 121.64 °
Nb ×4 at 0.0985 0.2596 0.0489; neighbours 6 O at 1.88–2.12 Å
In ×4 at 0.8987 0.7536 0.9504; neighbours 6 O at 2.07–2.18 Å
P ×4 at 0.4996 0.9656 0.2486; neighbours 4 O at 1.48–1.57 Å
P ×4 at 0.3550 0.3920 0.2460; neighbours 4 O at 1.49–1.57 Å
S ×4 at 0.1422 0.9023 0.2520; neighbours 4 O at 1.44–1.48 Å
O ×4 at 0.4163 0.0653 0.1095; neighbours 1 P at 1.49 Å, 1 In at 2.10 Å
O ×4 at 0.5709 0.2915 0.1226; neighbours 1 S at 1.45 Å, 1 In at 2.18 Å
O ×4 at 0.3775 0.4007 0.1075; neighbours 1 P at 1.49 Å, 1 In at 2.07 Å
O ×4 at 0.5818 0.9283 0.9007; neighbours 1 P at 1.57 Å, 1 Nb at 1.91 Å
O ×4 at 0.4486 0.6986 0.9001; neighbours 1 P at 1.57 Å, 1 Nb at 1.94 Å
O ×4 at 0.6318 0.6080 0.9012; neighbours 1 S at 1.48 Å, 1 Nb at 2.12 Å
O ×4 at 0.9563 0.6606 0.8076; neighbours 1 P at 1.48 Å, 1 In at 2.07 Å
O ×4 at 0.8366 0.9489 0.7952; neighbours 1 P at 1.49 Å, 1 In at 2.07 Å
O ×4 at 0.7519 0.6235 0.7954; neighbours 1 S at 1.44 Å, 1 In at 2.15 Å
O ×4 at 0.5711 0.8856 0.1883; neighbours 1 P at 1.57 Å, 1 Nb at 1.88 Å
O ×4 at 0.1116 0.0669 0.1891; neighbours 1 S at 1.48 Å, 1 Nb at 2.03 Å
O ×4 at 0.2515 0.2890 0.1869; neighbours 1 P at 1.57 Å, 1 Nb at 1.92 Å
Volume 244.8 Å³ per formula unit, formation energy −887 kcal/mol